## Crystal structure (calculated, ±0.7 kcal/mol per atom)

Pb2Sb2S5
Space group Pnma (No. 62), 36 atoms in the conventional cell
Cell: a = 19.617 Å, b = 3.965 Å, c = 11.296 Å
Sb ×4; neighbours 3 S at 2.41–2.56 Å
Sb ×4; neighbours 5 S at 2.42–2.83 Å
Pb ×4; neighbours 7 S at 2.82–3.26 Å
Pb ×4; neighbours 7 S at 2.77–3.34 Å
S ×4; neighbours 1 Sb at 2.41 Å, 3 Pb at 2.85–3.34 Å
S ×4; neighbours 1 Sb at 2.42 Å, 4 Pb at 2.96–3.00 Å
S ×4; neighbours 2 Sb at 2.56 Å, 3 Pb at 3.19–3.26 Å
S ×4; neighbours 3 Pb at 2.77–2.90 Å, 2 Sb at 2.83 Å
S ×4; neighbours 2 Sb at 2.68 Å, 1 Pb at 2.82 Å
Volume 219.7 Å³ per formula unit, formation energy -82 kcal/mol